Relaxed crystal structures (calculated, ±1.2 kcal/mol per atom)

### CrH15S2O15
Space group P2_1/c (No. 14), 132 atoms in the conventional cell
Cell: a = 7.320 Å, b = 10.451 Å, c = 16.594 Å, β = 109.64 °
Cr ×4 at 0.3856 0.8283 0.1290
H ×4 at 0.7266 0.7644 0.6928
H ×4 at 0.7513 0.6126 0.6964
H ×4 at 0.9781 0.2192 0.9508
H ×4 at 0.9650 0.0837 0.8987
H ×4 at 0.0451 0.6113 0.9300
H ×4 at 0.2774 0.7481 0.2550
H ×4 at 0.7935 0.9997 0.5697
H ×4 at 0.0386 0.5464 0.8388
H ×4 at 0.5248 0.3564 0.5093
H ×4 at 0.3319 0.0351 0.2054
H ×4 at 0.5345 0.1314 0.4441
H ×4 at 0.4856 0.8161 0.2912
H ×4 at 0.2556 0.9025 0.9665
H ×4 at 0.3680 0.5716 0.1180
H ×4 at 0.3932 0.0752 0.1267
S ×4 at 0.0174 0.9062 0.7906
S ×4 at 0.2963 0.3282 0.0488
O ×4 at 0.6703 0.6839 0.6637
O ×4 at 0.8043 0.9041 0.7455
O ×4 at 0.6480 0.8953 0.5179
O ×4 at 0.1037 0.8376 0.0949
O ×4 at 0.0819 0.3244 0.0209
O ×4 at 0.8981 0.5023 0.7528
O ×4 at 0.9026 0.2801 0.7133
O ×4 at 0.0576 0.9466 0.8804
O ×4 at 0.8739 0.0731 0.6018
O ×4 at 0.3973 0.7684 0.2419
O ×4 at 0.6229 0.3879 0.4855
O ×4 at 0.3690 0.3983 0.1302
O ×4 at 0.4072 0.0063 0.1687
O ×4 at 0.6254 0.6976 0.4419
O ×4 at 0.3717 0.6493 0.0856
Volume 298.9 Å³ per formula unit, formation energy -1014 kcal/mol

---

### Na3Sn
Space group I4/mmm (No. 139), 8 atoms in the conventional cell
Cell: a = 4.830 Å, c = 9.388 Å
Na ×4 at 0.0000 0.5000 0.2500
Na ×2 at 0.0000 0.0000 0.5000
Sn ×2 at 0.5000 0.5000 0.5000
Volume 109.5 Å³ per formula unit, formation energy -15 kcal/mol
Same arrangement of atoms: Pm3Gd, LiGa3, Co3Te, K3Ta

---

### Fe2Ru2C11Te2O11
Space group Pccn (No. 56), 112 atoms in the conventional cell
Cell: a = 6.697 Å, b = 15.759 Å, c = 17.534 Å
Fe ×8 at 0.1723 0.6684 0.6921
Te ×8 at 0.9938 0.2928 0.7359
Ru ×8 at 0.1700 0.8320 0.3520
C ×8 at 0.0743 0.3639 0.1028
C ×8 at 0.5793 0.0728 0.2649
C ×8 at 0.2072 0.5738 0.3996
C ×8 at 0.6696 0.3844 0.3755
C ×4 at 0.7500 0.2500 0.5630
C ×8 at 0.5218 0.6747 0.1220
O ×8 at 0.1336 0.5174 0.4293
O ×8 at 0.5135 0.4938 0.7546
O ×4 at 0.7500 0.2500 0.9961
O ×8 at 0.7233 0.8837 0.9238
O ×8 at 0.9264 0.4201 0.9186
O ×8 at 0.1442 0.1744 0.9232
Volume 462.6 Å³ per formula unit, formation energy -446 kcal/mol

---

### MgCoBiO3
Space group Pm (No. 6), 6 atoms in the conventional cell
Cell: a = 3.938 Å, b = 3.389 Å, c = 6.527 Å, β = 101.51 °
Mg ×1 at 0.4813 0.0000 0.6034
Co ×1 at 0.9197 0.5000 0.4258
Bi ×1 at 0.2493 0.0000 0.0400
O ×1 at 0.8607 0.0000 0.2288
O ×1 at 0.0027 0.0000 0.6850
O ×1 at 0.4328 0.5000 0.4635
Volume 85.4 Å³ per formula unit, formation energy -205 kcal/mol